# Crystal structures (computed, from a machine-learned potential, ±1.2 kcal/mol per atom)

### Ni6SnSe2
Space group I4mm (No. 107), 18 atoms in the conventional cell
Cell: a = 3.670 Å, c = 18.697 Å
Ni ×2 at 0.5000 0.5000 0.0016; neighbours 4 Sn at 2.60 Å, 8 Ni at 2.62 Å
Ni ×4 at 0.0000 0.5000 0.4004; neighbours 2 Se at 2.41 Å, 8 Ni at 2.60–2.64 Å, 2 Sn at 2.62 Å
Ni ×4 at 0.5000 0.0000 0.1018; neighbours 2 Se at 2.32 Å, 6 Ni at 2.60–2.62 Å, 2 Sn at 2.64 Å
Ni ×2 at 0.5000 0.5000 0.3006; neighbours 5 Se at 2.30–2.61 Å, 4 Ni at 2.62 Å
Sn ×2 at 0.0000 0.0000 0.0003; neighbours 12 Ni at 2.60–2.64 Å
Se ×2 at 0.0000 0.0000 0.3166; neighbours 8 Ni at 2.41–2.61 Å
Se ×2 at 0.5000 0.5000 0.1778; neighbours 5 Ni at 2.30–2.32 Å
Volume 125.9 Å³ per formula unit, formation energy -66 kcal/mol

---

### LiVHP2O7
Space group P-1 (No. 2), 24 atoms in the conventional cell
Cell: a = 6.334 Å, b = 6.453 Å, c = 6.514 Å, α = 69.20 °, β = 86.36 °, γ = 82.35 °
Li ×2 at 0.0929 0.7879 0.1543; neighbours 4 O at 1.97–2.38 Å
V ×2 at 0.3496 0.9031 0.7219; neighbours 6 O at 2.09–2.16 Å
P ×2 at 0.1538 0.2203 0.2392; neighbours 4 O at 1.50–1.56 Å
P ×2 at 0.3982 0.3596 0.8223; neighbours 4 O at 1.49–1.64 Å
H ×2 at 0.1542 0.3459 0.5012; neighbours 1 O at 1.01 Å
O ×2 at 0.0650 0.3775 0.3676; neighbours 1 H at 1.01 Å, 1 P at 1.56 Å
O ×2 at 0.0198 0.8835 0.8249; neighbours 1 P at 1.51 Å, 2 Li at 2.08–2.19 Å, 1 V at 2.16 Å
O ×2 at 0.2450 0.3875 0.0253; neighbours 2 P at 1.56–1.64 Å
O ×2 at 0.2696 0.2315 0.7273; neighbours 1 P at 1.53 Å, 1 V at 2.12 Å, 1 Li at 2.38 Å
O ×2 at 0.3263 0.0489 0.3690; neighbours 1 P at 1.50 Å, 2 V at 2.13–2.16 Å
O ×2 at 0.4148 0.5948 0.6785; neighbours 1 P at 1.49 Å, 1 V at 2.09 Å
O ×2 at 0.3974 0.7751 0.0715; neighbours 1 P at 1.52 Å, 1 Li at 1.97 Å, 1 V at 2.15 Å
Volume 123.3 Å³ per formula unit, formation energy -650 kcal/mol

---

### CH3BCl3NSi
Space group R3c (No. 161), 180 atoms in the conventional cell
Cell: a = 16.789 Å, c = 12.008 Å
Si ×18 at 0.5595 0.6844 0.3209; neighbours 1 C at 1.83 Å, 3 Cl at 2.03 Å
B ×18 at 0.4210 0.6696 0.4700; neighbours 2 N at 1.43 Å, 1 C at 1.58 Å
H ×18 at 0.4743 0.8129 0.4693; neighbours 1 N at 1.01 Å
H ×18 at 0.8462 0.2772 0.1643; neighbours 1 C at 1.09 Å
H ×18 at 0.9034 0.3982 0.1762; neighbours 1 C at 1.09 Å
C ×18 at 0.5168 0.6728 0.4634; neighbours 2 H at 1.09 Å, 1 B at 1.58 Å, 1 Si at 1.83 Å
N ×18 at 0.4155 0.7517 0.4708; neighbours 1 H at 1.01 Å, 2 B at 1.43 Å
Cl ×18 at 0.0200 0.3628 0.9808; neighbours 1 Si at 2.05 Å
Cl ×18 at 0.4730 0.5748 0.2253; neighbours 1 Si at 2.04 Å
Cl ×18 at 0.5717 0.7995 0.2481; neighbours 1 Si at 2.03 Å
Volume 162.8 Å³ per formula unit, formation energy -202 kcal/mol

---

### K17Fe5O16
Space group Cm (No. 8), 76 atoms in the conventional cell
Cell: a = 6.672 Å, b = 35.681 Å, c = 6.662 Å, β = 119.27 °
K ×4 at 0.0002 0.9161 0.1218; neighbours 6 O at 2.64–3.40 Å
K ×4 at 0.0543 0.7259 0.5399; neighbours 4 O at 2.54–2.69 Å
K ×4 at 0.4967 0.6680 0.3923; neighbours 6 O at 2.59–3.14 Å
K ×4 at 0.4535 0.8606 0.9820; neighbours 5 O at 2.64–2.83 Å
K ×4 at 0.0410 0.5459 0.5419; neighbours 5 O at 2.62–2.87 Å
K ×2 at 0.9955 0.0000 0.4157; neighbours 4 O at 2.73–2.76 Å
K ×4 at 0.4407 0.7664 0.9896; neighbours 6 O at 2.71–3.48 Å
K ×4 at 0.0437 0.6378 0.5268; neighbours 5 O at 2.64–2.95 Å
K ×4 at 0.9554 0.5467 0.9992; neighbours 5 O at 2.63–2.88 Å
Fe ×2 at 0.9982 0.0000 0.9251; neighbours 4 O at 1.86–1.91 Å
Fe ×4 at 0.9989 0.8210 0.9150; neighbours 4 O at 1.87–1.95 Å
Fe ×4 at 0.9987 0.9106 0.6114; neighbours 4 O at 1.86–1.92 Å
O ×4 at 0.7670 0.5929 0.5926; neighbours 1 Fe at 1.86 Å, 6 K at 2.62–3.14 Å
O ×4 at 0.4961 0.6285 0.8040; neighbours 2 Fe at 1.90–1.95 Å, 4 K at 2.64–3.09 Å
O ×4 at 0.2323 0.5928 0.3270; neighbours 1 Fe at 1.86 Å, 6 K at 2.63–3.12 Å
O ×4 at 0.7307 0.8132 0.9348; neighbours 1 Fe at 1.88 Å, 6 K at 2.64–3.11 Å
O ×2 at 0.2285 0.5000 0.9419; neighbours 1 Fe at 1.86 Å, 7 K at 2.63–3.40 Å
O ×4 at 0.9982 0.7872 0.6993; neighbours 1 Fe at 1.87 Å, 5 K at 2.54–2.88 Å
O ×4 at 0.2685 0.8146 0.1969; neighbours 1 Fe at 1.87 Å, 6 K at 2.59–3.48 Å
O ×4 at 0.9985 0.9570 0.7554; neighbours 2 Fe at 1.91 Å, 4 K at 2.67–2.84 Å
O ×2 at 0.2656 0.0000 0.2090; neighbours 1 Fe at 1.86 Å, 7 K at 2.65–3.38 Å
Volume 691.7 Å³ per formula unit, formation energy -1435 kcal/mol

---

### CrCl3O6
Space group Cc (No. 9), 40 atoms in the conventional cell
Cell: a = 10.821 Å, b = 7.986 Å, c = 8.889 Å, β = 106.28 °
Cr ×4 at 0.2231 0.3840 0.4630; neighbours 3 O at 1.59–1.88 Å, 2 Cl at 2.33–2.96 Å
Cl ×4 at 0.0534 0.0780 0.7649; neighbours 3 O at 1.44–1.88 Å
Cl ×4 at 0.1592 0.5819 0.6186; neighbours 1 O at 1.67 Å, 2 Cr at 2.33–2.96 Å
Cl ×4 at 0.8318 0.6079 0.8747; neighbours 1 O at 1.66 Å
O ×4 at 0.1233 0.2344 0.4120; neighbours 1 Cr at 1.59 Å
O ×4 at 0.8694 0.1652 0.0388; neighbours 1 Cr at 1.59 Å
O ×4 at 0.7123 0.5531 0.7210; neighbours 2 Cl at 1.66–1.88 Å
O ×4 at 0.1968 0.4757 0.7876; neighbours 1 Cl at 1.67 Å, 1 Cr at 1.88 Å
O ×4 at 0.9908 0.1969 0.6470; neighbours 1 Cl at 1.44 Å
O ×4 at 0.0916 0.1423 0.9220; neighbours 1 Cl at 1.44 Å
Volume 184.3 Å³ per formula unit, formation energy -79 kcal/mol

---

### Sr3MgCr2S2O5
Space group I-4m2 (No. 119), 26 atoms in the conventional cell
Cell: a = 3.899 Å, c = 26.408 Å
Sr ×2 at 0.5000 0.5000 0.0000; neighbours 12 O at 2.76–2.85 Å
Sr ×4 at 0.5000 0.5000 0.1368; neighbours 4 O at 2.48 Å, 4 S at 3.12 Å
Mg ×2 at 0.0000 0.5000 0.2500; neighbours 4 S at 2.48 Å
Cr ×4 at 0.0000 0.0000 0.0705; neighbours 5 O at 1.86–1.96 Å
S ×4 at 0.0000 0.0000 0.1920; neighbours 2 Mg at 2.48 Å, 4 Sr at 3.12 Å
O ×4 at 0.5000 0.0000 0.0782; neighbours 2 Cr at 1.96 Å, 4 Sr at 2.49–2.84 Å
O ×4 at 0.0000 0.5000 0.0788; neighbours 2 Cr at 1.96 Å, 4 Sr at 2.48–2.85 Å
O ×2 at 0.0000 0.0000 0.0000; neighbours 2 Cr at 1.86 Å, 4 Sr at 2.76 Å
Volume 200.8 Å³ per formula unit, formation energy -750 kcal/mol